# Mixtures of solids and their lowest-energy products at 0 K (calculated)

ThSe2 + Yb2Se3: no products of lower energy found

GeF2 + Fe ⟶ Ge + FeF2
Formation energies (kJ/mol): GeF2 -626; Fe 0; Ge 0; FeF2 -714.
ΔE = 1×(0) + 1×(-714) − 1×(-626) − 1×(0) = -88 ± 8 kJ/mol

DyF3 + UF6: no products of lower energy found

TcI4 + ScI3: no products of lower energy found

NaCl + GeCl4: no products of lower energy found

TiTe2 + 2 Ca ⟶ Ti + 2 CaTe
Formation energies (kJ/mol): TiTe2 -231.9; Ca 0.0; Ti 0.0; CaTe -365.5.
ΔE = 1×(0.0) + 2×(-365.5) − 1×(-231.9) − 2×(0.0) ≈ -499 ± 18 kJ/mol

CuS + 2 Na ⟶ Cu + Na2S
Formation energies (kJ/mol): CuS -54.3; Na 0.0; Cu 0.0; Na2S -371.7.
ΔE = 1×(0.0) + 1×(-371.7) − 1×(-54.3) − 2×(0.0) ≈ -317 ± 13 kJ/mol

3 SnS2 + 2 Bi ⟶ Bi2S3 + 3 SnS
Formation energies (kJ/mol): SnS2 -149.1; Bi 0.0; Bi2S3 -143.8; SnS -102.4.
ΔE = 1×(-143.8) + 3×(-102.4) − 3×(-149.1) − 2×(0.0) ≈ -4 ± 40 kJ/mol

ZnF2 + Mn ⟶ Zn + MnF2
Formation energies (kJ/mol): ZnF2 -772.5; Mn 0.0; Zn 0.0; MnF2 -865.2.
ΔE = 1×(0.0) + 1×(-865.2) − 1×(-772.5) − 1×(0.0) ≈ -93 ± 8 kJ/mol

Sb2Se3 + 6 K ⟶ 2 Sb + 3 K2Se
Formation energies (kJ/mol): Sb2Se3 -134.2; K 0.0; Sb 0.0; K2Se -370.7.
ΔE = 2×(0.0) + 3×(-370.7) − 1×(-134.2) − 6×(0.0) ≈ -978 ± 40 kJ/mol